## Polymorphs of LiCr4InS8 (calculated, from a machine-learned potential, ±7 meV/atom)

a) F-43m, 257.2 Å³ per formula unit, relative energy 0 meV/atom
   Li: 4 S at 2.37 Å
   Cr: 6 S at 2.37–2.45 Å
   In: 4 S at 2.43 Å
   S: 1 Li at 2.37 Å, 3 Cr at 2.37 Å
   S: 1 In at 2.43 Å, 3 Cr at 2.45 Å

b) R3m, 258.1 Å³ per formula unit, relative energy 128 meV/atom
   Li: 4 S at 2.33–2.39 Å
   Cr: 6 S at 2.36–2.46 Å
   Cr: 4 S at 2.30–2.38 Å
   In: 6 S at 2.52–2.64 Å
   S: 3 Cr at 2.30–2.45 Å, 1 In at 2.64 Å
   S: 4 Cr at 2.38–2.46 Å
   S: 1 Li at 2.33 Å, 2 Cr at 2.36 Å, 1 In at 2.52 Å
   S: 3 Cr at 2.37 Å, 1 Li at 2.39 Å

---

## Polymorphs of LiCrBO3 (±0.9 kcal/mol)

A) P-6, 58.2 Å³ per formula unit, energy above the lowest 0.0 kcal/mol
   Li: 4 O at 1.90–2.04 Å
   Cr: 5 O at 2.07–2.19 Å
   B: 3 O at 1.37 Å
   O: 1 B at 1.37 Å, 1 to 2 Li at 1.90–2.04 Å, 1 to 2 Cr at 2.07–2.19 Å
B) P-6, 58.8 Å³ per formula unit, energy above the lowest 0.7 kcal/mol
   Li: 4 O at 1.86–2.14 Å
   Cr: 5 O at 2.06–2.22 Å
   B: 3 O at 1.37–1.39 Å
   O: 1 B at 1.37–1.39 Å, 1 to 2 Li at 1.86–2.14 Å, 1 to 2 Cr at 2.06–2.22 Å
C) P-1, 58.3 Å³ per formula unit, energy above the lowest 1.5 kcal/mol
   Li: 4 O at 1.87–2.01 Å
   Cr: 5 O at 2.04–2.20 Å
   B: 3 O at 1.36–1.39 Å
   O: 1 B at 1.36–1.39 Å, 1 to 2 Li at 1.87–2.01 Å, 1 to 2 Cr at 2.04–2.20 Å

---

## Polymorphs of LiCrFeO4 (±7 meV/atom)

A) C2/c, 70.0 Å³ per formula unit, relative energy 5 meV/atom; a = 8.172 Å, b = 8.225 Å, c = 5.777 Å, β = 133.9 °
   Li (0.500, 0.870, 0.750): 4 O at 1.93–1.99 Å
   Cr (0.500, 0.500, 0.500): 6 O at 1.89–1.97 Å
   Fe (0.750, 0.250, 0.000): 6 O at 2.00–2.03 Å
   O (0.781, 0.004, 0.027): 2 Cr at 1.90–1.97 Å, 1 Li at 1.99 Å, 1 Fe at 2.03 Å
   O (0.495, 0.730, 0.477): 1 Cr at 1.89 Å, 1 Li at 1.93 Å, 2 Fe at 2.00 Å
B) P4_322, 67.8 Å³ per formula unit, relative energy 0 meV/atom; a = 5.743 Å, c = 8.228 Å
   Li (0.500, 0.743, 0.000): 6 O at 1.99–2.11 Å
   Cr (0.735, 0.000, 0.250): 6 O at 1.81–1.98 Å
   Fe (0.753, 0.753, 0.625): 4 O at 1.86–1.89 Å
   O (0.522, 0.767, 0.256): 1 Cr at 1.81 Å, 1 Fe at 1.86 Å, 2 Li at 1.99–2.11 Å
   O (0.766, 0.986, 0.015): 1 Fe at 1.89 Å, 2 Cr at 1.95–1.98 Å, 1 Li at 2.07 Å

---

## Polymorphs of LiCrGe2O6 (±1.5 kcal/mol)

1) C2/c, 109.8 Å³ per formula unit, relative energy 3.1 kcal/mol
   Li: 6 O at 2.10–2.45 Å
   Cr: 6 O at 1.91–2.04 Å
   Ge: 4 O at 1.71–1.76 Å
   O: 1 to 2 Ge at 1.71–1.76 Å, 0 to 2 Cr at 1.91–2.04 Å, 1 Li at 2.10–2.45 Å
2) P2_1/c, 106.8 Å³ per formula unit, relative energy 0.0 kcal/mol
   Li: 6 O at 2.02–2.36 Å
   Cr: 6 O at 1.91–2.05 Å
   Ge: 4 O at 1.71–1.76 Å
   O: 1 to 2 Ge at 1.71–1.76 Å, 0 to 2 Cr at 1.91–2.05 Å, 1 Li at 2.02–2.36 Å

---

## Polymorphs of LiCrP3O9 (±2 kcal/mol)

A) Pbcm, 200.0 Å³ per formula unit, relative energy 23.1 kcal/mol; a = 5.366 Å, b = 12.802 Å, c = 11.647 Å
   Li: 4 O at 1.97–2.43 Å
   Cr: 4 O at 1.99–2.02 Å
   P: 4 O at 1.48–1.61 Å
   O: 1 to 2 P at 1.48–1.61 Å, 0 to 1 Li at 1.97–2.43 Å, 0 to 1 Cr at 1.99–2.02 Å
B) P2_12_12_1, 158.9 Å³ per formula unit, relative energy 0.5 kcal/mol; a = 8.298 Å, b = 8.450 Å, c = 9.065 Å
   Li: 6 O at 2.00–2.37 Å
   Cr: 6 O at 2.03–2.39 Å
   P: 4 O at 1.47–1.60 Å
   O: 1 to 2 P at 1.47–1.60 Å, 0 to 1 Li at 2.00–2.37 Å, 0 to 1 Cr at 2.03–2.39 Å
C) P2_12_12_1, 158.3 Å³ per formula unit, relative energy 14.9 kcal/mol; a = 5.595 Å, b = 9.923 Å, c = 11.408 Å
   Li: 5 O at 2.06–2.37 Å
   Cr: 5 O at 2.03–2.39 Å
   P: 4 O at 1.47–1.61 Å
   O: 1 to 2 P at 1.47–1.61 Å, 0 to 1 Cr at 2.03–2.39 Å, 0 to 1 Li at 2.06–2.37 Å
D) P2_12_12_1, 156.6 Å³ per formula unit, relative energy 0.0 kcal/mol; a = 8.309 Å, b = 8.671 Å, c = 8.692 Å
   Li: 6 O at 2.06–2.18 Å
   Cr: 6 O at 2.03–2.42 Å
   P: 4 O at 1.48–1.61 Å
   O: 1 to 2 P at 1.48–1.61 Å, 0 to 1 Li at 2.06–2.18 Å, 0 to 1 Cr at 2.03–2.42 Å
E) P-1, 172.5 Å³ per formula unit, relative energy 2.9 kcal/mol; a = 9.364 Å, b = 9.512 Å, c = 9.585 Å, α = 107.3 °, β = 105.6 °, γ = 111.1 °
   Li: 4 to 5 O at 1.98–2.26 Å
   Cr: 6 O at 2.00–2.48 Å
   P: 4 O at 1.47–1.60 Å
   O: 1 to 2 P at 1.47–1.60 Å, 0 to 2 Cr at 2.00–2.48 Å, 0 to 3 Li at 1.98–2.26 Å
F) P2_1/c, 210.4 Å³ per formula unit, relative energy 15.0 kcal/mol; a = 5.299 Å, b = 11.985 Å, c = 13.274 Å, β = 93.2 °
   Li: 3 O at 1.89–1.95 Å
   Cr: 6 O at 2.02–2.55 Å
   P: 4 O at 1.48–1.61 Å
   O: 1 to 2 P at 1.48–1.61 Å, 0 to 1 Cr at 2.02–2.55 Å, 0 to 1 Li at 1.89–1.95 Å
G) Cc, 176.7 Å³ per formula unit, relative energy 14.0 kcal/mol; a = 11.244 Å, b = 6.498 Å, c = 9.679 Å, β = 91.4 °
   Li: 3 O at 1.84–2.04 Å
   Cr: 6 O at 2.01–2.53 Å
   P: 4 O at 1.48–1.59 Å
   O: 1 to 2 P at 1.48–1.59 Å, 0 to 1 Li at 1.84–2.04 Å, 0 to 1 Cr at 2.01–2.53 Å
H) P2_12_12_1, 183.1 Å³ per formula unit, relative energy 18.7 kcal/mol; a = 7.773 Å, b = 8.263 Å, c = 11.404 Å
   Li: 4 O at 1.85–2.04 Å
   Cr: 4 O at 1.99–2.08 Å
   P: 4 O at 1.46–1.61 Å
   O: 1 to 2 P at 1.46–1.61 Å, 0 to 1 Li at 1.85–2.04 Å, 0 to 1 Cr at 1.99–2.08 Å

---

## Polymorphs of LiCrP4O12 (±12 kJ/mol)

A) P2_12_12_1, 208.1 Å³ per formula unit, energy above the lowest 62.9 kJ/mol
   Li: 4 O at 1.79–2.13 Å
   Cr: 6 O at 1.97–2.00 Å
   P: 4 O at 1.46–1.62 Å
   O: 1 to 2 P at 1.46–1.62 Å, 0 to 1 Cr at 1.97–2.00 Å, 0 to 1 Li at 1.79–2.13 Å
B) C2/m, 255.2 Å³ per formula unit, energy above the lowest 70.8 kJ/mol
   Li: 2 O at 1.82 Å
   Cr: 6 O at 1.96–1.97 Å
   P: 4 O at 1.46–1.60 Å
   O: 1 to 2 P at 1.46–1.60 Å, 0 to 1 Cr at 1.96–1.97 Å, 0 to 1 Li at 1.82 Å
C) Pbcn, 232.1 Å³ per formula unit, energy above the lowest 0.0 kJ/mol
   Li: 4 O at 1.88–2.03 Å
   Cr: 6 O at 1.95 Å
   P: 4 O at 1.46–1.60 Å
   O: 1 to 2 P at 1.46–1.60 Å, 0 to 1 Cr at 1.95 Å, 0 to 1 Li at 1.88–2.03 Å
D) P2_1, 198.4 Å³ per formula unit, energy above the lowest 94.9 kJ/mol
   Li: 4 O at 1.81–2.19 Å
   Cr: 6 O at 1.92–2.02 Å
   P: 4 O at 1.45–1.62 Å
   O: 1 to 2 P at 1.45–1.62 Å, 0 to 1 Cr at 1.92–2.02 Å, 0 to 1 Li at 1.81–2.19 Å